## Crystal structure (calculated, machine-learned potential, ±5 kJ/mol per atom)

SmY3Fe34
Space group P-6m2 (No. 187), 38 atoms in the conventional cell
Cell: a = 8.501 Å, c = 8.272 Å
Sm ×1 at 0.0000 0.0000 0.0000
Y ×1 at 0.6667 0.3333 0.5000
Y ×1 at 0.3333 0.6667 0.5000
Y ×1 at 0.3333 0.6667 0.0000
Fe ×2 at 0.0000 0.0000 0.6432
Fe ×2 at 0.6667 0.3333 0.8564
Fe ×6 at 0.1678 0.3356 0.7665
Fe ×6 at 0.4994 0.9988 0.7321
Fe ×6 at 0.8328 0.6657 0.7493
Fe ×6 at 0.7045 0.7089 0.5000
Fe ×6 at 0.9616 0.6235 0.0000
Volume 517.7 Å³ per formula unit, formation energy 36 kJ/mol